Crystal structures (calculated, ±0.03 eV/atom)

### Li4VF7
Space group F-43m (No. 216), 48 atoms in the conventional cell
Cell: a = 8.239 Å
Li ×16 at 0.1259 0.3741 0.3741; neighbours 4 F at 1.77–1.85 Å
V ×4 at 0.5000 0.0000 0.0000; neighbours 6 F at 1.95 Å
F ×24 at 0.2632 0.5000 0.5000; neighbours 2 Li at 1.85 Å, 1 V at 1.95 Å
F ×4 at 0.2500 0.2500 0.2500; neighbours 4 Li at 1.77 Å
Volume 139.8 Å³ per formula unit, formation energy −3.187 eV/atom

### LiVF3
Space group C2/c (No. 15), 40 atoms in the conventional cell
Cell: a = 11.936 Å, b = 7.526 Å, c = 5.631 Å, β = 113.61 °
Li ×4 at 0.5000 0.4374 0.2500; neighbours 6 F at 2.00–2.21 Å
Li ×4 at 0.5000 0.1858 0.7500; neighbours 4 F at 1.82–1.84 Å
V ×8 at 0.2505 0.0872 0.1922; neighbours 6 F at 2.05–2.15 Å
F ×8 at 0.8175 0.8459 0.2115; neighbours 3 V at 2.09–2.15 Å, 1 Li at 2.21 Å
F ×8 at 0.4290 0.3544 0.8827; neighbours 3 Li at 1.84–2.06 Å, 1 V at 2.06 Å
F ×8 at 0.3677 0.9532 0.0712; neighbours 1 Li at 1.82 Å, 2 V at 2.05 Å
Volume 57.9 Å³ per formula unit, formation energy −2.927 eV/atom

### Li2VF5
Space group P2_1/m (No. 11), 16 atoms in the conventional cell
Cell: a = 4.848 Å, b = 5.054 Å, c = 6.998 Å, β = 103.47 °
Li ×2 at 0.4819 0.7500 0.3533; neighbours 6 F at 1.92–2.20 Å
Li ×2 at 0.3591 0.2500 0.0158; neighbours 5 F at 1.82–1.98 Å
V ×2 at 0.0997 0.7500 0.6633; neighbours 7 F at 1.85–2.11 Å
F ×4 at 0.2149 0.9906 0.4482; neighbours 2 Li at 2.00–2.20 Å, 2 V at 2.02–2.11 Å
F ×4 at 0.3842 0.9980 0.8089; neighbours 3 Li at 1.92–1.98 Å, 1 V at 1.96 Å
F ×2 at 0.9562 0.7500 0.8862; neighbours 1 Li at 1.82 Å, 1 V at 1.85 Å
Volume 83.4 Å³ per formula unit, formation energy −3.156 eV/atom

### LiV8F33
Space group P1 (No. 1), 84 atoms in the conventional cell
Cell: a = 8.473 Å, b = 8.485 Å, c = 18.089 Å, α = 84.55 °, β = 79.47 °, γ = 60.10 °
Li: neighbours 4 F at 1.86–1.97 Å
V: neighbours 6 F at 1.68–2.05 Å
F: neighbours 1 to 2 V at 1.68–2.05 Å, 0 to 1 Li at 1.86–1.97 Å
Volume 554.2 Å³ per formula unit, formation energy −2.873 eV/atom

### LiVF4
Space group P2_1/c (No. 14), 24 atoms in the conventional cell
Cell: a = 7.386 Å, b = 4.904 Å, c = 7.241 Å, β = 102.27 °
Li ×4 at 0.1423 0.7423 0.3427; neighbours 5 F at 1.89–2.17 Å
V ×4 at 0.3145 0.2538 0.1836; neighbours 6 F at 1.86–1.98 Å
F ×4 at 0.4464 0.9307 0.3049; neighbours 2 V at 1.95 Å
F ×4 at 0.3088 0.4146 0.4335; neighbours 2 V at 1.98 Å, 1 Li at 2.05 Å
F ×4 at 0.1943 0.5696 0.0826; neighbours 1 V at 1.86 Å, 2 Li at 1.93–2.17 Å
F ×4 at 0.0928 0.0725 0.1947; neighbours 1 V at 1.88 Å, 2 Li at 1.89–1.93 Å
Volume 64.1 Å³ per formula unit, formation energy −3.192 eV/atom

### Li5VF8
Space group P2_1/c (No. 14), 56 atoms in the conventional cell
Cell: a = 7.547 Å, b = 7.458 Å, c = 10.872 Å, β = 118.87 °
Li ×4 at 0.5057 0.1757 0.5295; neighbours 5 F at 1.87–2.19 Å
Li ×4 at 0.7345 0.7626 0.7394; neighbours 6 F at 1.90–2.10 Å
Li ×4 at 0.6696 0.4137 0.7411; neighbours 5 F at 1.86–1.96 Å
Li ×4 at 0.9022 0.1005 0.7126; neighbours 4 F at 1.87–1.96 Å
Li ×4 at 0.0287 0.3396 0.9664; neighbours 5 F at 1.85–2.31 Å
V ×4 at 0.7653 0.0249 0.9782; neighbours 7 F at 1.93–2.07 Å
F ×4 at 0.3380 0.4696 0.8772; neighbours 4 Li at 1.87–1.90 Å
F ×4 at 0.4784 0.1077 0.8853; neighbours 3 Li at 1.91–2.19 Å, 1 V at 1.99 Å
F ×4 at 0.6028 0.8143 0.8664; neighbours 3 Li at 1.95–2.09 Å, 1 V at 2.00 Å
F ×4 at 0.7761 0.2321 0.8750; neighbours 2 Li at 1.85 Å, 1 V at 1.93 Å
F ×4 at 0.7596 0.3169 0.6213; neighbours 3 Li at 1.88–1.98 Å, 1 V at 1.97 Å
F ×4 at 0.8674 0.6750 0.6189; neighbours 3 Li at 1.90–2.10 Å, 1 V at 2.00 Å
F ×4 at 0.9127 0.5531 0.8621; neighbours 5 Li at 1.87–2.07 Å
F ×4 at 0.9328 0.9100 0.8974; neighbours 2 Li at 1.98–2.31 Å, 2 V at 2.04–2.07 Å
Volume 134.0 Å³ per formula unit, formation energy −3.146 eV/atom

### LiVF5
Space group Cmce (No. 64), 56 atoms in the conventional cell
Cell: a = 8.937 Å, b = 7.237 Å, c = 11.210 Å
Li ×8 at 0.8449 0.5000 0.5000; neighbours 5 F at 1.91–2.16 Å
V ×8 at 0.5000 0.8323 0.0948; neighbours 6 F at 1.75–1.99 Å
F ×8 at 0.8692 0.5000 0.0000; neighbours 1 Li at 1.91 Å, 2 V at 1.99 Å
F ×8 at 0.5000 0.0204 0.7817; neighbours 1 V at 1.75 Å
F ×16 at 0.6649 0.7164 0.1329; neighbours 1 V at 1.75 Å, 1 Li at 2.16 Å
F ×8 at 0.5000 0.8303 0.4589; neighbours 2 Li at 1.91 Å, 1 V at 1.93 Å
Volume 90.6 Å³ per formula unit, formation energy −2.917 eV/atom

### Li2V2F7
Space group P2_1/c (No. 14), 44 atoms in the conventional cell
Cell: a = 7.591 Å, b = 6.989 Å, c = 10.174 Å, β = 90.55 °
Li ×4 at 0.6635 0.1465 0.3598; neighbours 4 F at 1.78–1.93 Å
Li ×4 at 0.8354 0.1397 0.1406; neighbours 4 F at 1.81–1.90 Å
V ×4 at 0.6127 0.6311 0.4130; neighbours 6 F at 1.99–2.14 Å
V ×4 at 0.8846 0.6355 0.0841; neighbours 6 F at 1.87–2.03 Å
F ×4 at 0.9087 0.1810 0.3163; neighbours 1 V at 1.89 Å, 2 Li at 1.89–1.93 Å
F ×4 at 0.6962 0.9142 0.4570; neighbours 1 Li at 1.92 Å, 2 V at 1.95–2.12 Å
F ×4 at 0.5516 0.3475 0.4294; neighbours 1 Li at 1.79 Å, 2 V at 2.04 Å
F ×4 at 0.7527 0.6131 0.2377; neighbours 2 V at 1.87–2.09 Å
F ×4 at 0.1722 0.4063 0.4523; neighbours 1 Li at 1.89 Å, 2 V at 1.98–2.14 Å
F ×4 at 0.9521 0.3559 0.0686; neighbours 1 Li at 1.90 Å, 2 V at 2.00–2.03 Å
F ×4 at 0.6093 0.1699 0.1899; neighbours 2 Li at 1.78–1.81 Å, 1 V at 1.99 Å
Volume 134.9 Å³ per formula unit, formation energy −3.076 eV/atom

Polymorphs of V2O3F3 (±7 meV/atom)

A) P1, 99.8 Å³ per formula unit, relative energy 16 meV/atom; a = 5.162 Å, b = 5.319 Å, c = 7.282 Å, α = 87.5 °, β = 88.6 °, γ = 89.7 °
   V: 3 O at 1.60–2.23 Å, 3 F at 1.90–2.02 Å
   O: 2 V at 1.60–2.23 Å
   F: 2 V at 1.90–2.02 Å

B) P1, 100.0 Å³ per formula unit, relative energy 3 meV/atom; a = 5.075 Å, b = 5.110 Å, c = 5.236 Å, α = 117.7 °, β = 91.0 °, γ = 118.9 °
   V: 3 O at 1.60–2.27 Å, 3 F at 1.90–2.02 Å
   O: 2 V at 1.60–2.27 Å
   F: 2 V at 1.90–2.02 Å

C) P1, 98.7 Å³ per formula unit, relative energy 9 meV/atom; a = 5.126 Å, b = 5.132 Å, c = 12.981 Å, α = 89.5 °, β = 89.4 °, γ = 60.2 °
   V: 3 O at 1.61–2.21 Å, 3 F at 1.88–2.08 Å
   O: 2 V at 1.61–2.21 Å
   F: 2 V at 1.88–2.08 Å

D) P1, 99.8 Å³ per formula unit, relative energy 0 meV/atom; a = 5.134 Å, b = 5.228 Å, c = 8.836 Å, α = 74.2 °, β = 89.4 °, γ = 62.0 °
   V: 3 O at 1.60–2.26 Å, 3 F at 1.88–2.06 Å
   O: 2 V at 1.60–2.26 Å
   F: 2 V at 1.88–2.06 Å

Crystal structures (±5 kJ/mol per atom)

### LiVF4
Space group Pbcn (No. 60), 24 atoms in the conventional cell
Cell: a = 4.549 Å, b = 5.588 Å, c = 9.966 Å
Li ×4 at 0.0000 0.8122 0.7500
V ×4 at 0.0000 0.5000 0.5000
F ×8 at 0.2205 0.5185 0.8415
F ×8 at 0.2325 0.7693 0.5788
Volume 63.3 Å³ per formula unit, formation energy -1846 kJ/mol

---

### YH15B3N
Space group Cmc2_1 (No. 36), 80 atoms in the conventional cell
Cell: a = 7.767 Å, b = 7.619 Å, c = 11.713 Å
Y ×4 at 0.5000 0.2950 0.1332
B ×4 at 0.5000 0.2118 0.9270
B ×8 at 0.7234 0.5751 0.1554
H ×8 at 0.6051 0.7167 0.8799
H ×4 at 0.5000 0.8973 0.8544
H ×4 at 0.5000 0.0864 0.9926
H ×8 at 0.3731 0.3012 0.9520
H ×4 at 0.5000 0.1678 0.8291
H ×8 at 0.6491 0.5145 0.2379
H ×8 at 0.7078 0.7344 0.1581
H ×8 at 0.6641 0.5241 0.0646
H ×8 at 0.8726 0.5273 0.1600
N ×4 at 0.5000 0.7656 0.8390
Volume 173.3 Å³ per formula unit, formation energy -642 kJ/mol